Crystal structures (computed, ±0.05 eV per atom)

### Lu2RuZn
Space group Fm-3m (No. 225), 16 atoms in the conventional cell
Cell: a = 6.760 Å
Lu ×8 at 0.7500 0.2500 0.2500
Zn ×4 at 0.5000 0.0000 0.0000
Ru ×4 at 0.0000 0.0000 0.0000
Volume 77.2 Å³ per formula unit, formation energy -1.56 eV per formula unit

---

### Li4Mn2P3O12
Space group P2_1/c (No. 14), 84 atoms in the conventional cell
Cell: a = 8.366 Å, b = 8.708 Å, c = 14.584 Å, β = 122.86 °
Li ×4 at 0.7795 0.4670 0.8504
Li ×4 at 0.1154 0.9149 0.1879
Li ×4 at 0.1610 0.2922 0.2794
Li ×4 at 0.4774 0.2259 0.6857
Mn ×4 at 0.1505 0.9521 0.4018
Mn ×4 at 0.6280 0.0427 0.8968
P ×4 at 0.9413 0.7466 0.9917
P ×4 at 0.2425 0.6247 0.3483
P ×4 at 0.5526 0.9038 0.6542
O ×4 at 0.8984 0.1403 0.9450
O ×4 at 0.3110 0.0905 0.3866
O ×4 at 0.0493 0.3357 0.1013
O ×4 at 0.6360 0.3990 0.7010
O ×4 at 0.9723 0.6239 0.0769
O ×4 at 0.3626 0.6242 0.4705
O ×4 at 0.1484 0.7876 0.3098
O ×4 at 0.6179 0.0275 0.7427
O ×4 at 0.5750 0.7409 0.6994
O ×4 at 0.7447 0.8152 0.9378
O ×4 at 0.0853 0.5023 0.2981
O ×4 at 0.3432 0.9369 0.5683
Volume 223.1 Å³ per formula unit, formation energy -53.28 eV per formula unit